## Relaxed crystal structures (computed, ±0.05 eV/atom)

Pb5C3O12
Space group P1 (No. 1), 120 atoms in the conventional cell
Cell: a = 9.065 Å, b = 9.149 Å, c = 24.664 Å, α = 87.42 °, β = 85.62 °, γ = 60.34 °
Pb: neighbours 5 to 8 O at 1.95–3.08 Å
C: neighbours 3 O at 1.25–1.34 Å
O: neighbours 0 to 1 C at 1.25–1.34 Å, 2 to 4 Pb at 1.95–3.08 Å
Volume 295.4 Å³ per formula unit, formation energy -1.278 eV/atom

Er2Nb3Ge4
Space group Pnma (No. 62), 36 atoms in the conventional cell
Cell: a = 6.930 Å, b = 13.412 Å, c = 7.095 Å
Er ×8 at 0.9963 0.9060 0.3258; neighbours 7 Ge at 2.83–3.02 Å, 7 Nb at 3.33–3.80 Å, 4 Er at 3.53–4.19 Å
Nb ×4 at 0.1656 0.2500 0.0112; neighbours 6 Ge at 2.71–2.81 Å, 4 Nb at 3.01–3.05 Å, 4 Er at 3.37–3.41 Å
Nb ×8 at 0.3413 0.3735 0.3291; neighbours 6 Ge at 2.62–2.77 Å, 5 Nb at 3.01–3.64 Å, 5 Er at 3.33–3.80 Å
Ge ×4 at 0.3046 0.2500 0.6402; neighbours 1 Ge at 2.60 Å, 4 Nb at 2.72–2.80 Å, 4 Er at 2.83–2.96 Å
Ge ×4 at 0.0402 0.2500 0.3808; neighbours 1 Ge at 2.60 Å, 6 Nb at 2.62–2.76 Å, 2 Er at 2.96 Å
Ge ×8 at 0.1753 0.4590 0.0396; neighbours 4 Nb at 2.62–2.81 Å, 1 Ge at 2.73 Å, 4 Er at 2.83–3.02 Å
Volume 164.8 Å³ per formula unit, formation energy -0.846 eV/atom

Ca2Fe9O13
Space group P-1 (No. 2), 24 atoms in the conventional cell
Cell: a = 3.010 Å, b = 5.227 Å, c = 16.632 Å, α = 95.41 °, β = 94.99 °, γ = 106.57 °
Ca ×2 at 0.0060 0.7888 0.2326; neighbours 8 O at 2.28–2.90 Å
Fe ×1 at 0.0000 0.5000 0.5000; neighbours 6 O at 2.06–2.16 Å
Fe ×2 at 0.3921 0.7443 0.0409; neighbours 6 O at 1.97–2.18 Å
Fe ×2 at 0.6511 0.9063 0.4212; neighbours 6 O at 1.97–2.23 Å
Fe ×2 at 0.1806 0.2429 0.1228; neighbours 6 O at 1.91–2.24 Å
Fe ×2 at 0.3363 0.3434 0.3360; neighbours 6 O at 1.91–2.31 Å
O ×1 at 0.0000 0.0000 0.0000; neighbours 6 Fe at 2.14–2.24 Å
O ×2 at 0.3324 0.4438 0.2285; neighbours 2 Fe at 1.91 Å, 2 Ca at 2.28 Å
O ×2 at 0.7684 0.4644 0.0751; neighbours 5 Fe at 2.07–2.18 Å, 1 Ca at 2.90 Å
O ×2 at 0.5622 0.9846 0.1445; neighbours 3 Fe at 1.97–2.05 Å, 2 Ca at 2.39 Å
O ×2 at 0.6868 0.0673 0.3186; neighbours 3 Fe at 1.97–2.05 Å, 2 Ca at 2.40 Å
O ×2 at 0.9845 0.6051 0.3776; neighbours 5 Fe at 2.05–2.20 Å, 1 Ca at 2.68 Å
O ×2 at 0.3223 0.2162 0.4652; neighbours 6 Fe at 2.05–2.31 Å
Volume 247.9 Å³ per formula unit, formation energy -1.869 eV/atom

PtH38C12P2N6
Space group P-1 (No. 2), 59 atoms in the conventional cell
Cell: a = 7.592 Å, b = 7.799 Å, c = 9.532 Å, α = 78.34 °, β = 88.28 °, γ = 61.80 °
P ×2 at 0.7944 0.5853 0.3024; neighbours 3 N at 1.67–1.70 Å, 1 Pt at 2.26 Å
H ×2 at 0.8364 0.1028 0.3674; neighbours 1 C at 1.09 Å
H ×2 at 0.9752 0.1496 0.2261; neighbours 1 C at 1.10 Å
H ×2 at 0.0109 0.1846 0.3996; neighbours 1 C at 1.09 Å
H ×2 at 0.5029 0.3540 0.2467; neighbours 1 C at 1.09 Å
H ×2 at 0.4726 0.5897 0.1591; neighbours 1 C at 1.09 Å
H ×2 at 0.6375 0.3738 0.0947; neighbours 1 C at 1.10 Å
H ×2 at 0.2771 0.8744 0.3749; neighbours 1 C at 1.09 Å
H ×2 at 0.4160 0.6132 0.3962; neighbours 1 C at 1.09 Å
H ×2 at 0.4814 0.7339 0.5076; neighbours 1 C at 1.10 Å
H ×2 at 0.3994 0.0848 0.2724; neighbours 1 C at 1.09 Å
H ×2 at 0.6176 0.9642 0.3922; neighbours 1 C at 1.10 Å
H ×2 at 0.6390 0.9963 0.2035; neighbours 1 C at 1.09 Å
H ×2 at 0.1412 0.6527 0.0710; neighbours 1 C at 1.09 Å
H ×2 at 0.9786 0.8750 0.1280; neighbours 1 C at 1.10 Å
H ×2 at 0.1208 0.6506 0.2576; neighbours 1 C at 1.09 Å
H ×2 at 0.6970 0.9008 0.9828; neighbours 1 C at 1.10 Å
H ×2 at 0.8592 0.6744 0.9298; neighbours 1 C at 1.09 Å
H ×2 at 0.6414 0.7012 0.0173; neighbours 1 C at 1.09 Å
H ×2 at 0.1908 0.3519 0.4222; neighbours 1 Pt at 1.64 Å
Pt ×1 at 0.0000 0.5000 0.5000; neighbours 2 H at 1.64 Å, 2 P at 2.26 Å
C ×2 at 0.9002 0.1994 0.3215; neighbours 3 H at 1.09 Å, 1 N at 1.45 Å
C ×2 at 0.5805 0.4327 0.1910; neighbours 3 H at 1.09 Å, 1 N at 1.45 Å
C ×2 at 0.4266 0.7465 0.3989; neighbours 3 H at 1.09 Å, 1 N at 1.46 Å
C ×2 at 0.5541 0.9653 0.2898; neighbours 3 H at 1.09 Å, 1 N at 1.46 Å
C ×2 at 0.0384 0.7126 0.1525; neighbours 3 H at 1.09 Å, 1 N at 1.45 Å
C ×2 at 0.7629 0.7381 0.0134; neighbours 3 H at 1.09 Å, 1 N at 1.45 Å
N ×2 at 0.7423 0.4050 0.2857; neighbours 2 C at 1.45 Å, 1 P at 1.67 Å
N ×2 at 0.5565 0.7764 0.2915; neighbours 2 C at 1.46 Å, 1 P at 1.70 Å
N ×2 at 0.8797 0.6595 0.1510; neighbours 2 C at 1.45 Å, 1 P at 1.67 Å
Volume 485.8 Å³ per formula unit, formation energy -0.134 eV/atom

ScF3
Space group Pm-3m (No. 221), 4 atoms in the conventional cell
Cell: a = 4.018 Å
Sc ×1 at 0.5000 0.5000 0.5000; neighbours 6 F at 2.01 Å
F ×3 at 0.0000 0.5000 0.5000; neighbours 2 Sc at 2.01 Å
Volume 64.9 Å³ per formula unit, formation energy -4.282 eV/atom
Same arrangement of atoms: TiF3, AlF3, Cu3N, MoF3

CaGa2As2
Space group R-3m (No. 166), 15 atoms in the conventional cell
Cell: a = 3.968 Å, c = 25.014 Å
Ca ×3 at 0.3333 0.6667 0.6667; neighbours 6 As at 2.98 Å, 6 Ca at 3.97 Å
Ga ×6 at 0.0000 0.0000 0.4514; neighbours 1 Ga at 2.43 Å, 3 As at 2.52 Å
As ×6 at 0.6667 0.3333 0.5902; neighbours 3 Ga at 2.52 Å, 3 Ca at 2.98 Å
Volume 113.7 Å³ per formula unit, formation energy -0.748 eV/atom